## Crystal structures (calculated, ±0.7 kcal/mol per atom)

### BaSm2Ti3O10
Space group Cmcm (No. 63), 64 atoms in the conventional cell
Cell: a = 3.871 Å, b = 27.747 Å, c = 7.583 Å
Ba ×4 at 0.5000 0.7561 0.7500; neighbours 7 O at 2.64–2.99 Å
Sm ×4 at 0.0000 0.5802 0.7500; neighbours 10 O at 2.39–2.92 Å
Sm ×4 at 0.5000 0.9271 0.7500; neighbours 12 O at 2.35–3.06 Å
Ti ×4 at 0.5000 0.5000 0.0000; neighbours 6 O at 1.91–1.97 Å
Ti ×8 at 0.5000 0.6457 0.0051; neighbours 6 O at 1.75–2.25 Å
O ×4 at 0.0000 0.5000 0.0000; neighbours 2 Ti at 1.94 Å, 4 Sm at 2.77–2.92 Å
O ×4 at 0.0000 0.9807 0.7500; neighbours 2 Ti at 1.97 Å, 2 Sm at 2.44 Å
O ×4 at 0.0000 0.8791 0.7500; neighbours 2 Ti at 1.98 Å, 2 Sm at 2.35 Å
O ×4 at 0.5000 0.6485 0.7500; neighbours 2 Ti at 1.94 Å, 2 Sm at 2.71 Å, 1 Ba at 2.99 Å
O ×8 at 0.5000 0.5667 0.9381; neighbours 2 Ti at 1.91–2.25 Å, 4 Sm at 2.43–3.06 Å
O ×8 at 0.5000 0.7074 0.0498; neighbours 1 Ti at 1.75 Å, 3 Ba at 2.64–2.66 Å
O ×8 at 0.0000 0.6297 0.0081; neighbours 2 Ti at 1.99 Å, 2 Sm at 2.39–2.42 Å
Volume 203.6 Å³ per formula unit, formation energy -1310 kcal/mol

### BaSmTi4O12
Space group P4/mmm (No. 123), 18 atoms in the conventional cell
Cell: a = 5.425 Å, c = 7.805 Å
Ba ×1 at 0.0000 0.0000 0.0000; neighbours 12 O at 2.71–2.89 Å
Sm ×1 at 0.5000 0.5000 0.5000; neighbours 12 O at 2.59–2.71 Å
Ti ×4 at 0.5000 0.0000 0.7572; neighbours 6 O at 1.90–2.01 Å
O ×8 at 0.7441 0.7441 0.7292; neighbours 2 Ti at 1.93 Å, 1 Sm at 2.59 Å, 1 Ba at 2.89 Å
O ×2 at 0.5000 0.0000 0.5000; neighbours 2 Ti at 2.01 Å, 2 Sm at 2.71 Å
O ×2 at 0.5000 0.0000 0.0000; neighbours 2 Ti at 1.90 Å, 2 Ba at 2.71 Å
Volume 229.7 Å³ per formula unit, formation energy -1186 kcal/mol


## Crystal structures (±0.03 eV per atom)

Ba4SrSn5O15
Space group R-3m (No. 166), 75 atoms in the conventional cell
Cell: a = 5.781 Å, c = 35.378 Å
Ba ×6 at 0.0000 0.0000 0.6005; neighbours 12 O at 2.87–2.90 Å
Ba ×6 at 0.6667 0.3333 0.5334; neighbours 12 O at 2.89–2.93 Å
Sr ×3 at 0.6667 0.3333 0.3333; neighbours 12 O at 2.85–2.89 Å
Sn ×6 at 0.3333 0.6667 0.3663; neighbours 6 O at 2.04 Å
Sn ×3 at 0.0000 0.0000 0.5000; neighbours 6 O at 2.05 Å
Sn ×6 at 0.6667 0.3333 0.4328; neighbours 6 O at 2.04 Å
O ×9 at 0.1667 0.8333 0.3333; neighbours 2 Sn at 2.04 Å, 2 Ba at 2.87 Å, 2 Sr at 2.89 Å
O ×18 at 0.8332 0.1668 0.4665; neighbours 2 Sn at 2.05 Å, 4 Ba at 2.89 Å
O ×18 at 0.5018 0.4982 0.3989; neighbours 2 Sn at 2.04 Å, 1 Sr at 2.85 Å, 3 Ba at 2.89–2.93 Å
Volume 341.2 Å³ per formula unit, formation energy -64.74 eV per formula unit

BaSrSn2O6
Space group P4/mmm (No. 123), 10 atoms in the conventional cell
Cell: a = 4.066 Å, c = 8.131 Å
Ba ×1 at 0.5000 0.5000 0.0000; neighbours 12 O at 2.88–2.91 Å
Sr ×1 at 0.5000 0.5000 0.5000; neighbours 12 O at 2.84–2.88 Å
Sn ×2 at 0.0000 0.0000 0.7471; neighbours 6 O at 2.01–2.06 Å
O ×1 at 0.0000 0.0000 0.0000; neighbours 2 Sn at 2.06 Å, 4 Ba at 2.88 Å
O ×1 at 0.0000 0.0000 0.5000; neighbours 2 Sn at 2.01 Å, 4 Sr at 2.88 Å
O ×4 at 0.0000 0.5000 0.2565; neighbours 2 Sn at 2.03 Å, 2 Sr at 2.84 Å, 2 Ba at 2.91 Å
Volume 134.4 Å³ per formula unit, formation energy -25.84 eV per formula unit